## Relaxed crystal structure (computed, ±0.05 eV per atom)

BaH4I2O2
Space group C2/c (No. 15), 36 atoms in the conventional cell
Cell: a = 11.001 Å, b = 7.563 Å, c = 8.549 Å, β = 113.02 °
Ba ×4 at 0.5000 0.0952 0.2500; neighbours 4 O at 2.82–2.88 Å, 6 I at 3.59–3.70 Å
H ×8 at 0.5668 0.2941 0.6207; neighbours 1 O at 0.97 Å
H ×8 at 0.4153 0.2922 0.5417; neighbours 1 O at 0.97 Å
I ×8 at 0.7883 0.9759 0.1530; neighbours 3 Ba at 3.59–3.70 Å
O ×8 at 0.5081 0.2191 0.9436; neighbours 2 H at 0.97 Å, 2 Ba at 2.82–2.88 Å
Volume 163.7 Å³ per formula unit, formation energy −13.30 eV per formula unit


## Relaxed crystal structures (±0.03 eV/atom)

MgMo2W2Te4S4
Space group Cm (No. 8), 26 atoms in the conventional cell
Cell: a = 5.779 Å, b = 3.337 Å, c = 38.615 Å, β = 92.92 °
Mg ×2 at 0.1387 0.0000 0.6238; neighbours 2 S at 2.65–2.72 Å
Te ×2 at 0.6932 0.0000 0.2979; neighbours 3 W at 2.69 Å
Te ×2 at 0.0827 0.5000 0.9527; neighbours 3 Mo at 2.68 Å
Te ×2 at 0.0497 0.5000 0.8558; neighbours 3 Mo at 2.69 Å
Te ×2 at 0.7263 0.0000 0.3952; neighbours 3 W at 2.69 Å
Mo ×2 at 0.2329 0.0000 0.9043; neighbours 6 Te at 2.68 Å, 6 Mo at 3.34 Å
Mo ×2 at 0.7676 0.0000 0.5161; neighbours 6 S at 2.44 Å
W ×2 at 0.0091 0.5000 0.7334; neighbours 6 S at 2.44 Å
W ×2 at 0.0431 0.0000 0.3465; neighbours 6 Te at 2.69 Å, 6 W at 3.34 Å
S ×2 at 0.1625 0.0000 0.6944; neighbours 3 W at 2.44 Å, 1 Mg at 2.72 Å
S ×2 at 0.1142 0.0000 0.5550; neighbours 3 Mo at 2.44 Å, 1 Mg at 2.65 Å
S ×2 at 0.0878 0.0000 0.4774; neighbours 3 Mo at 2.44 Å
S ×2 at 0.1891 0.0000 0.7724; neighbours 3 W at 2.44 Å
Volume 371.8 Å³ per formula unit, formation energy -0.436 eV/atom

Na4CO4
Space group P1 (No. 1), 9 atoms in the conventional cell
Cell: a = 3.604 Å, b = 5.566 Å, c = 6.465 Å, α = 88.44 °, β = 82.05 °, γ = 79.88 °
Na ×1 at 0.5287 0.7913 0.3788; neighbours 4 O at 2.27–2.60 Å
Na ×1 at 0.6985 0.3426 0.1731; neighbours 4 O at 2.28–2.41 Å
Na ×1 at 0.0721 0.3685 0.5959; neighbours 4 O at 2.17–2.36 Å
Na ×1 at 0.1885 0.7219 0.9734; neighbours 5 O at 2.26–2.46 Å
C ×1 at 0.5242 0.1063 0.8429; neighbours 3 O at 1.28–1.30 Å
O ×1 at 0.6099 0.9919 0.0105; neighbours 1 C at 1.29 Å, 4 Na at 2.33–2.60 Å
O ×1 at 0.5366 0.3378 0.8239; neighbours 1 C at 1.30 Å, 4 Na at 2.29–2.43 Å
O ×1 at 0.4187 0.9939 0.6966; neighbours 1 C at 1.28 Å, 3 Na at 2.32–2.46 Å
O ×1 at 0.1095 0.5547 0.2960; neighbours 6 Na at 2.17–2.29 Å
Volume 126.4 Å³ per formula unit, formation energy -1.739 eV/atom

Li2Ti3O7
Space group P2_1/m (No. 11), 24 atoms in the conventional cell
Cell: a = 7.481 Å, b = 3.737 Å, c = 9.290 Å, β = 97.43 °
Li ×2 at 0.6035 0.7500 0.3275; neighbours 4 O at 1.95–2.14 Å
Li ×2 at 0.4234 0.7500 0.9017; neighbours 5 O at 1.96–2.38 Å
Ti ×2 at 0.1647 0.7500 0.4679; neighbours 6 O at 1.77–2.17 Å
Ti ×2 at 0.2674 0.7500 0.1601; neighbours 6 O at 1.76–2.22 Å
Ti ×2 at 0.0489 0.7500 0.7786; neighbours 6 O at 1.74–2.26 Å
O ×2 at 0.2567 0.7500 0.6651; neighbours 2 Ti at 1.87–1.99 Å, 3 Li at 2.14–2.38 Å
O ×2 at 0.1759 0.7500 0.9491; neighbours 2 Ti at 1.74–1.99 Å, 1 Li at 1.96 Å
O ×2 at 0.4923 0.7500 0.1245; neighbours 1 Ti at 1.76 Å, 4 Li at 1.96–2.07 Å
O ×2 at 0.3565 0.7500 0.3741; neighbours 2 Ti at 1.77–2.01 Å, 1 Li at 1.95 Å
O ×2 at 0.0109 0.7500 0.2573; neighbours 4 Ti at 1.94–2.22 Å
O ×2 at 0.7994 0.7500 0.8352; neighbours 3 Ti at 1.94–2.00 Å
O ×2 at 0.9057 0.7500 0.5486; neighbours 4 Ti at 1.94–2.26 Å
Volume 128.8 Å³ per formula unit, formation energy -3.064 eV/atom

Tl2TeO6
Space group P321 (No. 150), 27 atoms in the conventional cell
Cell: a = 9.045 Å, c = 4.966 Å
Tl ×3 at 0.7142 0.7142 0.5000; neighbours 6 O at 2.15–2.29 Å
Tl ×3 at 0.3771 0.3771 0.0000; neighbours 6 O at 2.18–2.32 Å
Te ×2 at 0.6667 0.3333 0.4910; neighbours 6 O at 1.92 Å
Te ×1 at 0.0000 0.0000 0.0000; neighbours 6 O at 1.91 Å
O ×6 at 0.7580 0.2228 0.7112; neighbours 1 Te at 1.92 Å, 2 Tl at 2.23–2.27 Å
O ×6 at 0.5949 0.4611 0.2703; neighbours 1 Te at 1.93 Å, 2 Tl at 2.18–2.29 Å
O ×6 at 0.0796 0.8788 0.7837; neighbours 1 Te at 1.91 Å, 2 Tl at 2.15–2.32 Å
Volume 117.3 Å³ per formula unit, formation energy -1.022 eV/atom
Same arrangement of atoms: Lu2TeO6, CoU2O6, Na2TiF6, In2TeO6

KNdInNbO6
Space group F-43m (No. 216), 40 atoms in the conventional cell
Cell: a = 8.080 Å
K ×4 at 0.7500 0.7500 0.2500; neighbours 12 O at 2.86 Å
Nd ×4 at 0.2500 0.2500 0.7500; neighbours 12 O at 2.86 Å
Nb ×4 at 0.0000 0.0000 0.0000; neighbours 6 O at 1.95 Å
In ×4 at 0.0000 0.0000 0.5000; neighbours 6 O at 2.09 Å
O ×24 at 0.7583 0.0000 0.0000; neighbours 1 Nb at 1.95 Å, 1 In at 2.09 Å, 2 Nd at 2.86 Å, 2 K at 2.86 Å
Volume 131.9 Å³ per formula unit, formation energy -2.652 eV/atom
Same arrangement of atoms: BaEuBiSbO6, NaSmEuWO6, NaPrZrTiO6, NaSrDyFeO6

KAl4Si2O12
Space group C2/c (No. 15), 76 atoms in the conventional cell
Cell: a = 5.348 Å, b = 9.351 Å, c = 19.965 Å, β = 94.60 °
K ×4 at 0.0000 0.1210 0.7500; neighbours 10 O at 2.86–3.37 Å
Al ×8 at 0.4637 0.2788 0.6403; neighbours 4 O at 1.73–1.77 Å
Al ×8 at 0.3247 0.1127 0.5025; neighbours 5 O at 1.76–1.90 Å
Si ×8 at 0.9822 0.4512 0.6421; neighbours 4 O at 1.60–1.69 Å
O ×8 at 0.9920 0.4721 0.5582; neighbours 1 Si at 1.69 Å, 2 Al at 1.80–1.90 Å
O ×8 at 0.3661 0.2659 0.5539; neighbours 3 Al at 1.76–1.85 Å
O ×8 at 0.4200 0.1067 0.6704; neighbours 1 Si at 1.60 Å, 1 Al at 1.74 Å, 2 K at 2.86–3.37 Å
O ×8 at 0.7714 0.3347 0.6550; neighbours 1 Si at 1.60 Å, 1 Al at 1.73 Å, 1 K at 2.95 Å
O ×8 at 0.2541 0.3979 0.6722; neighbours 1 Si at 1.61 Å, 1 Al at 1.74 Å, 2 K at 2.86–3.36 Å
O ×8 at 0.0206 0.0375 0.5285; neighbours 1 O at 1.34 Å, 1 Al at 1.88 Å
Volume 248.8 Å³ per formula unit, formation energy -2.969 eV/atom

VOF
Space group P2/m (No. 10), 18 atoms in the conventional cell
Cell: a = 4.635 Å, b = 3.024 Å, c = 13.871 Å, β = 91.44 °
V ×1 at 0.0000 0.0000 0.5000; neighbours 4 O at 1.97 Å, 2 F at 2.05 Å
V ×2 at 0.0248 0.0000 0.8332; neighbours 2 O at 1.89 Å, 4 F at 2.02 Å
V ×2 at 0.5651 0.5000 0.6669; neighbours 3 O at 1.84–1.94 Å, 3 F at 2.07–2.11 Å
V ×1 at 0.5000 0.5000 0.0000; neighbours 4 O at 1.97 Å, 2 F at 2.06 Å
O ×2 at 0.1926 0.5000 0.4364; neighbours 3 V at 1.84–1.97 Å
O ×2 at 0.2674 0.0000 0.2644; neighbours 3 V at 1.89–1.94 Å
O ×2 at 0.3117 0.0000 0.9320; neighbours 3 V at 1.89–1.97 Å
F ×2 at 0.2258 0.5000 0.7654; neighbours 3 V at 2.02–2.11 Å
F ×2 at 0.1784 0.5000 0.1003; neighbours 3 V at 2.02–2.06 Å
F ×2 at 0.3137 0.0000 0.6065; neighbours 3 V at 2.05–2.07 Å
Volume 32.4 Å³ per formula unit, formation energy -2.788 eV/atom

LiGaMo2O8
Space group P-1 (No. 2), 24 atoms in the conventional cell
Cell: a = 6.697 Å, b = 7.131 Å, c = 7.139 Å, α = 90.69 °, β = 110.37 °, γ = 105.59 °
Li ×2 at 0.2329 0.5562 0.7437; neighbours 5 O at 1.98–2.20 Å
Ga ×2 at 0.4010 0.0993 0.3207; neighbours 6 O at 1.91–2.01 Å
Mo ×2 at 0.8201 0.9608 0.2233; neighbours 4 O at 1.74–1.78 Å
Mo ×2 at 0.6673 0.4244 0.7066; neighbours 6 O at 1.71–2.54 Å
O ×2 at 0.2338 0.0497 0.0364; neighbours 1 Mo at 1.76 Å, 1 Ga at 1.92 Å
O ×2 at 0.2525 0.5685 0.0380; neighbours 1 Mo at 1.71 Å, 1 Li at 2.06 Å
O ×2 at 0.6841 0.1301 0.2685; neighbours 1 Mo at 1.78 Å, 1 Ga at 2.01 Å, 1 Li at 2.17 Å
O ×2 at 0.5853 0.1570 0.6159; neighbours 1 Mo at 1.88 Å, 2 Ga at 1.91–2.01 Å
O ×2 at 0.2890 0.2782 0.7339; neighbours 2 Mo at 1.74–2.54 Å, 1 Li at 2.12 Å
O ×2 at 0.4800 0.3798 0.3538; neighbours 2 Mo at 1.89–2.36 Å, 1 Ga at 1.92 Å, 1 Li at 2.20 Å
O ×2 at 0.1133 0.0470 0.3571; neighbours 1 Mo at 1.78 Å, 1 Ga at 1.97 Å
O ×2 at 0.0912 0.4823 0.3369; neighbours 1 Mo at 1.71 Å, 1 Li at 1.98 Å
Volume 152.9 Å³ per formula unit, formation energy -2.110 eV/atom